Relaxed crystal structures (calculated, from a machine-learned potential, ±0.03 eV/atom)

### Tl2Ta3Cl9
Space group C2/m (No. 12), 56 atoms in the conventional cell
Cell: a = 10.527 Å, b = 15.711 Å, c = 9.444 Å, β = 116.93 °
Ta ×4 at 0.1051 0.5000 0.3634; neighbours 5 Cl at 2.46–2.55 Å, 4 Ta at 2.88 Å
Ta ×8 at 0.8658 0.5915 0.3583; neighbours 5 Cl at 2.45–2.59 Å, 4 Ta at 2.87 Å
Tl ×8 at 0.8999 0.8449 0.1722; neighbours 6 Cl at 3.04–3.42 Å
Cl ×4 at 0.0000 0.7185 0.5000; neighbours 2 Ta at 2.46 Å, 2 Tl at 3.42 Å
Cl ×8 at 0.1953 0.2083 0.1775; neighbours 1 Ta at 2.59 Å, 3 Tl at 3.06–3.20 Å
Cl ×8 at 0.7159 0.6102 0.4940; neighbours 2 Ta at 2.46 Å, 1 Tl at 3.41 Å
Cl ×4 at 0.2384 0.5000 0.1956; neighbours 1 Ta at 2.55 Å, 2 Tl at 3.04 Å
Cl ×4 at 0.3236 0.5000 0.8382; neighbours 2 Ta at 2.48 Å
Cl ×8 at 0.9656 0.6103 0.1709; neighbours 2 Ta at 2.45 Å
Volume 348.1 Å³ per formula unit, formation energy -1.385 eV/atom

---

### MgP2O10
Space group P1 (No. 1), 52 atoms in the conventional cell
Cell: a = 9.291 Å, b = 9.309 Å, c = 10.047 Å, α = 113.67 °, β = 111.98 °, γ = 91.81 °
Mg ×1 at 0.7248 0.2390 0.5245; neighbours 5 O at 1.95–2.28 Å
Mg ×1 at 0.2595 0.7891 0.4810; neighbours 5 O at 1.96–2.22 Å
Mg ×1 at 0.5179 0.5325 0.9815; neighbours 5 O at 1.96–2.19 Å
Mg ×1 at 0.9932 0.9711 0.0153; neighbours 5 O at 1.94–2.47 Å
P ×1 at 0.8708 0.2501 0.2631; neighbours 4 O at 1.47–1.59 Å
P ×1 at 0.3816 0.4925 0.2381; neighbours 4 O at 1.47–1.59 Å
P ×1 at 0.8770 0.7749 0.2399; neighbours 4 O at 1.50–1.56 Å
P ×1 at 0.3738 0.9606 0.2582; neighbours 4 O at 1.49–1.55 Å
P ×1 at 0.7205 0.6212 0.7567; neighbours 4 O at 1.48–1.58 Å
P ×1 at 0.5369 0.1408 0.7499; neighbours 4 O at 1.50–1.56 Å
P ×1 at 0.2167 0.6454 0.7363; neighbours 4 O at 1.50–1.56 Å
P ×1 at 0.0094 0.1168 0.7610; neighbours 4 O at 1.47–1.59 Å
O ×1 at 0.4744 0.0808 0.0227; neighbours 1 O at 1.21 Å
O ×1 at 0.9251 0.4385 0.9937; neighbours 1 O at 1.21 Å
O ×1 at 0.8038 0.6656 0.4898; neighbours 1 O at 1.21 Å
O ×1 at 0.2667 0.3038 0.4763; neighbours 1 O at 1.21 Å
O ×1 at 0.0491 0.4715 0.9889; neighbours 1 O at 1.21 Å
O ×1 at 0.5400 0.9693 0.0050; neighbours 1 O at 1.21 Å
O ×1 at 0.2105 0.2283 0.5252; neighbours 1 O at 1.21 Å
O ×1 at 0.7551 0.7882 0.5213; neighbours 1 O at 1.21 Å
O ×1 at 0.8181 0.2389 0.3800; neighbours 1 P at 1.47 Å, 1 Mg at 1.95 Å
O ×1 at 0.3325 0.6280 0.3383; neighbours 1 P at 1.47 Å, 1 Mg at 1.96 Å
O ×1 at 0.7340 0.6426 0.1620; neighbours 1 P at 1.50 Å, 1 Mg at 2.01 Å
O ×1 at 0.2197 0.9684 0.1393; neighbours 1 P at 1.51 Å, 1 Mg at 2.01 Å
O ×1 at 0.5151 0.0958 0.3428; neighbours 1 P at 1.49 Å, 1 Mg at 2.03 Å
O ×1 at 0.0296 0.7685 0.3597; neighbours 1 P at 1.50 Å, 1 Mg at 1.98 Å
O ×1 at 0.4149 0.5036 0.1099; neighbours 1 P at 1.47 Å, 1 Mg at 1.96 Å
O ×1 at 0.9296 0.1142 0.1756; neighbours 1 P at 1.48 Å, 1 Mg at 1.94 Å
O ×1 at 0.7487 0.4701 0.6525; neighbours 1 P at 1.48 Å, 1 Mg at 1.97 Å
O ×1 at 0.4082 0.9934 0.6665; neighbours 1 P at 1.50 Å, 1 Mg at 2.01 Å
O ×1 at 0.3466 0.5930 0.8369; neighbours 1 P at 1.50 Å, 1 Mg at 1.99 Å
O ×1 at 0.0017 0.0831 0.8898; neighbours 1 P at 1.47 Å, 1 Mg at 1.95 Å
O ×1 at 0.8721 0.1635 0.6671; neighbours 1 P at 1.47 Å, 1 Mg at 1.95 Å
O ×1 at 0.2336 0.6827 0.6107; neighbours 1 P at 1.50 Å, 1 Mg at 2.00 Å
O ×1 at 0.5215 0.2992 0.8629; neighbours 1 P at 1.51 Å, 1 Mg at 2.02 Å
O ×1 at 0.8483 0.7680 0.8408; neighbours 1 P at 1.49 Å, 1 Mg at 1.97 Å
O ×1 at 0.9552 0.4236 0.3045; neighbours 1 P at 1.59 Å
O ×1 at 0.4862 0.3982 0.3264; neighbours 1 P at 1.59 Å
O ×1 at 0.9474 0.7908 0.1269; neighbours 1 P at 1.56 Å, 1 Mg at 2.47 Å
O ×1 at 0.4516 0.8232 0.1844; neighbours 1 P at 1.55 Å
O ×1 at 0.3032 0.9342 0.3649; neighbours 1 P at 1.54 Å, 1 Mg at 2.22 Å
O ×1 at 0.8002 0.9170 0.3068; neighbours 1 P at 1.55 Å
O ×1 at 0.3041 0.3181 0.2007; neighbours 1 P at 1.59 Å
O ×1 at 0.7779 0.3426 0.1663; neighbours 1 P at 1.59 Å
O ×1 at 0.5633 0.6589 0.6548; neighbours 1 P at 1.58 Å
O ×1 at 0.5662 0.2043 0.6400; neighbours 1 P at 1.54 Å, 1 Mg at 2.28 Å
O ×1 at 0.1797 0.8070 0.8324; neighbours 1 P at 1.56 Å
O ×1 at 0.1805 0.1994 0.7958; neighbours 1 P at 1.59 Å
O ×1 at 0.1039 0.0156 0.6659; neighbours 1 P at 1.59 Å
O ×1 at 0.0796 0.5004 0.6718; neighbours 1 P at 1.56 Å
O ×1 at 0.6751 0.0709 0.8301; neighbours 1 P at 1.56 Å
O ×1 at 0.6452 0.6023 0.8651; neighbours 1 P at 1.56 Å, 1 Mg at 2.19 Å
Volume 180.2 Å³ per formula unit, formation energy -1.433 eV/atom

---

Relaxed crystal structures (±0.05 eV per atom)

### MgRh2Ge
Space group Fm-3m (No. 225), 16 atoms in the conventional cell
Cell: a = 6.022 Å
Mg ×4 at 0.0000 0.0000 0.0000; neighbours 8 Rh at 2.61 Å, 6 Ge at 3.01 Å
Ge ×4 at 0.5000 0.5000 0.5000; neighbours 8 Rh at 2.61 Å, 6 Mg at 3.01 Å
Rh ×8 at 0.7500 0.2500 0.7500; neighbours 4 Mg at 2.61 Å, 4 Ge at 2.61 Å, 6 Rh at 3.01 Å
Volume 54.6 Å³ per formula unit, formation energy -2.59 eV per formula unit

---

### Cs2La10Ru2I17
Space group C2/m (No. 12), 62 atoms in the conventional cell
Cell: a = 13.801 Å, b = 18.961 Å, c = 9.854 Å, β = 95.26 °
Cs ×4 at 0.0000 0.6752 0.0000; neighbours 12 I at 4.05–4.49 Å
La ×8 at 0.8581 0.8469 0.5714; neighbours 5 I at 3.19–3.37 Å
La ×4 at 0.1655 0.5000 0.4411; neighbours 5 I at 3.20–3.41 Å
La ×4 at 0.4303 0.5000 0.3187; neighbours 4 I at 3.37–3.46 Å
La ×4 at 0.2951 0.5000 0.8159; neighbours 5 I at 3.22–3.39 Å
Ru ×4 at 0.3575 0.5000 0.5701
I ×8 at 0.2813 0.3315 0.8657; neighbours 2 La at 3.19–3.24 Å, 2 Cs at 4.22–4.35 Å
I ×8 at 0.8609 0.6692 0.5845; neighbours 3 La at 3.24–3.37 Å, 1 Cs at 4.36 Å
I ×4 at 0.0622 0.5000 0.7251; neighbours 3 La at 3.25–3.41 Å, 2 Cs at 4.42 Å
I ×8 at 0.0745 0.1759 0.7338; neighbours 3 La at 3.26–3.37 Å, 1 Cs at 4.05 Å
I ×4 at 0.7924 0.5000 0.8733; neighbours 3 La at 3.20–3.46 Å, 2 Cs at 4.49 Å
I ×2 at 0.5000 0.5000 0.0000; neighbours 4 La at 3.22–3.37 Å
Volume 1283.9 Å³ per formula unit, formation energy -45.21 eV per formula unit